MgCo4Sb4S4 polymorphs (computed, from a machine-learned potential, ±7 meV/atom)

a) R3, 222.2 Å³ per formula unit, energy above the lowest 25 meV/atom
   Mg: 1 S at 2.18 Å, 3 Sb at 2.57 Å
   Co: 3 S at 2.35–2.54 Å, 3 Sb at 2.43–2.76 Å
   Co: 3 S at 2.39 Å, 3 Sb at 2.78 Å
   Sb: 3 Co at 2.43–2.78 Å, 1 Mg at 2.57 Å, 1 S at 2.59 Å
   Sb: 1 S at 2.48 Å, 3 Co at 2.56 Å
   S: 3 Co at 2.35–2.45 Å, 1 Sb at 2.59 Å
   S: 1 Mg at 2.18 Å, 1 Sb at 2.48 Å, 3 Co at 2.54 Å

b) R3, 225.4 Å³ per formula unit, energy above the lowest 0 meV/atom
   Mg: 3 S at 2.38 Å, 1 Sb at 2.53 Å
   Co: 2 S at 2.26–2.39 Å, 3 Sb at 2.55–2.60 Å
   Co: 3 S at 2.42 Å, 3 Sb at 2.49 Å
   Sb: 3 Co at 2.49–2.60 Å, 1 S at 2.58 Å
   Sb: 1 S at 2.47 Å, 1 Mg at 2.53 Å, 3 Co at 2.60 Å
   S: 2 Co at 2.26–2.42 Å, 1 Mg at 2.38 Å, 1 Sb at 2.58 Å
   S: 3 Co at 2.39 Å, 1 Sb at 2.47 Å

MgCo4Te8O20 polymorphs (±5 kcal/mol)

A) P1, 472.4 Å³ per formula unit, relative energy 27.2 kcal/mol
   Mg: 4 O at 2.05–2.16 Å
   Co: 5 to 6 O at 2.00–2.43 Å
   Te: 3 to 5 O at 1.85–2.42 Å
   O: 1 to 2 Te at 1.85–2.42 Å, 0 to 2 Co at 2.00–2.43 Å, 0 to 1 Mg at 2.05–2.16 Å
B) P1, 473.5 Å³ per formula unit, relative energy 0.0 kcal/mol
   Mg: 5 O at 1.97–2.25 Å
   Co: 6 O at 1.97–2.46 Å
   Te: 2 to 4 O at 1.84–2.40 Å
   O: 1 to 2 Te at 1.84–2.40 Å, 0 to 1 Mg at 1.97–2.25 Å, 0 to 2 Co at 1.97–2.46 Å
C) P1, 487.4 Å³ per formula unit, relative energy 19.5 kcal/mol
   Mg: 4 O at 1.95–2.02 Å
   Co: 4 to 6 O at 1.98–2.31 Å
   Te: 2 to 4 O at 1.83–2.38 Å
   O: 1 to 2 Te at 1.83–2.38 Å, 0 to 2 Co at 1.98–2.31 Å, 0 to 1 Mg at 1.95–2.02 Å

MgCo5CuO8 polymorphs (±7 meV/atom)

1) P-1, 144.3 Å³ per formula unit, relative energy 42 meV/atom; a = 5.684 Å, b = 5.733 Å, c = 5.803 Å, α = 67.8 °, β = 63.7 °, γ = 60.4 °
   Mg: 6 O at 2.00–2.17 Å
   Co: 5 to 6 O at 1.88–2.35 Å
   Cu: 6 O at 1.88–2.38 Å
   O: 3 to 4 Co at 1.88–2.35 Å, 0 to 1 Cu at 1.88–2.38 Å, 0 to 1 Mg at 2.00–2.17 Å

2) P-1, 144.2 Å³ per formula unit, relative energy 0 meV/atom; a = 5.739 Å, b = 5.807 Å, c = 5.908 Å, α = 118.4 °, β = 118.9 °, γ = 90.5 °
   Mg: 6 O at 2.02–2.12 Å
   Co: 6 O at 1.91–2.21 Å
   Cu: 6 O at 2.01–2.32 Å
   O: 3 to 5 Co at 1.91–2.21 Å, 0 to 1 Mg at 2.02–2.12 Å, 0 to 1 Cu at 2.01–2.32 Å